## Lowest-energy products of mixtures of solids, 0 K (computed)

Hg2Cl2 + Pd -> HgCl2 + PdHg
Formation energies (kJ/mol): Hg2Cl2 -263; Pd 0; HgCl2 -230; PdHg -71.
ΔE = 1×(-230) + 1×(-71) − 1×(-263) − 1×(0) = -38 ± 10 kJ/mol

CdO + Fe2O3: no products of lower energy found

3 NiCl2 + 2 Er -> 3 Ni + 2 ErCl3
Formation energies (kJ/mol): NiCl2 -312.4; Er 0.0; Ni 0.0; ErCl3 -969.8.
ΔE = 3×(0.0) + 2×(-969.8) − 3×(-312.4) − 2×(0.0) ≈ -1002 ± 20 kJ/mol

* * *

ScBr3 + Os: no products of lower energy found

ScBr3 + BBr3: no products of lower energy found

MgSe + Ga2Se3: no products of lower energy found

Gd2Te3 + BaTe → BaGd2Te4
Formation energies (kJ/mol): Gd2Te3 -790.6; BaTe -405.5; BaGd2Te4 -1211.7.
ΔE = 1×(-1211.7) − 1×(-790.6) − 1×(-405.5) ≈ -16 ± 20 kJ/mol

* * *

Na2S + MoS2: no products of lower energy found
BeSe + Sm2Se3: no products of lower energy found
6 Ce2O3 + 3 MnO = 3 Mn + Ce5O9 + Ce7O12   −33 ± 70 kJ/mol
22 SbF3 + 11 RuF4 = 3 Ru + 8 RuF3 + 2 Sb11F43   −957 ± 80 kJ/mol
3 WCl4 + 4 Ac = 3 W + 4 AcCl3   −3035 ± 40 kJ/mol
SbCl5 + CeCl3: no products of lower energy found
11 Tl2Te + 11 La2Te3 = 4 La5TlTe8 + 2 LaTl9Te6   −159 ± 120 kJ/mol
EuF3 + Na = EuF2 + NaF   −173 ± 10 kJ/mol

* * *

Ho2S3 + Co: no products of lower energy found
Pr2Te3 + Tm → 2 PrTe + TmTe   -1.37 ± 0.2 eV
RuSe2 + Na2Se: no products of lower energy found

* * *

ZrF4 + Ru: no products of lower energy found
CdCl2 + Pb: no products of lower energy found
2 Fe2O3 + 3 Pu -> 4 Fe + 3 PuO2   -15.25 ± 0.3 eV

* * *

K2Se + Sn: no products of lower energy found
YN + Zr3N4: no products of lower energy found
3 SnBr2 + 2 Ti -> 3 Sn + 2 TiBr3   -355 ± 20 kJ/mol